# Mixtures of solids and their lowest-energy products at 0 K (calculated)

24 CrO3 + 8 Li2O = 3 O2 + 6 Li2Cr2O7 + 4 LiCr3O8   -1975 ± 80 kJ/mol
SnTe + CaTe: no products of lower energy found